# Relaxed crystal structure (computed, ±1.2 kcal/mol per atom)

### Zn2H10N12O5
Space group P1 (No. 1), 58 atoms in the conventional cell
Cell: a = 6.645 Å, b = 8.977 Å, c = 12.536 Å, α = 99.79 °, β = 91.48 °, γ = 91.59 °
Zn ×1 at 0.1385 0.1270 0.5318; neighbours 3 O at 1.93–2.10 Å, 1 N at 1.95 Å
Zn ×1 at 0.8019 0.9169 0.5200; neighbours 3 O at 1.91–2.21 Å, 1 N at 1.94 Å
Zn ×1 at 0.1916 0.4182 0.0316; neighbours 3 O at 1.92–2.23 Å, 1 N at 1.94 Å
Zn ×1 at 0.8725 0.6234 0.0214; neighbours 3 O at 1.93–2.11 Å, 1 N at 1.94 Å
H ×1 at 0.4702 0.2279 0.1925; neighbours 1 O at 0.98 Å
H ×1 at 0.5761 0.7137 0.7911; neighbours 1 O at 0.98 Å
H ×1 at 0.4438 0.2328 0.3170; neighbours 1 O at 0.98 Å
H ×1 at 0.5208 0.7074 0.6681; neighbours 1 O at 0.98 Å
H ×1 at 0.1663 0.8296 0.4689; neighbours 1 O at 0.96 Å
H ×1 at 0.7631 0.2039 0.5547; neighbours 1 O at 0.96 Å
H ×1 at 0.2514 0.7000 0.0466; neighbours 1 O at 0.96 Å
H ×1 at 0.8231 0.3208 0.9731; neighbours 1 O at 0.96 Å
H ×1 at 0.8361 0.8109 0.3062; neighbours 1 O at 0.97 Å
H ×1 at 0.3658 0.2289 0.7115; neighbours 1 O at 0.99 Å
H ×1 at 0.6386 0.7384 0.1867; neighbours 1 O at 0.99 Å
H ×1 at 0.1516 0.3084 0.8161; neighbours 1 O at 0.97 Å
H ×1 at 0.4060 0.5080 0.7695; neighbours 1 N at 1.03 Å
H ×1 at 0.6225 0.5012 0.2559; neighbours 1 N at 1.02 Å
H ×1 at 0.3440 0.9828 0.7718; neighbours 1 N at 1.02 Å
H ×1 at 0.5981 0.0216 0.2629; neighbours 1 N at 1.03 Å
H ×1 at 0.5156 0.4133 0.8547; neighbours 1 N at 1.02 Å
H ×1 at 0.6737 0.4354 0.1325; neighbours 1 N at 1.02 Å
H ×1 at 0.3227 0.9271 0.6433; neighbours 1 N at 1.02 Å
H ×1 at 0.4784 0.9007 0.3247; neighbours 1 N at 1.02 Å
N ×1 at 0.5883 0.6381 0.4300; neighbours 2 N at 1.20–1.59 Å
N ×1 at 0.3669 0.3956 0.5125; neighbours 2 N at 1.20–1.52 Å
N ×1 at 0.6548 0.8801 0.9847; neighbours 2 N at 1.20–1.50 Å
N ×1 at 0.3595 0.1247 0.9590; neighbours 2 N at 1.20–1.58 Å
N ×1 at 0.5176 0.7941 0.9939; neighbours 2 N at 1.20–1.61 Å
N ×1 at 0.5042 0.2092 0.9681; neighbours 2 N at 1.20–1.52 Å
N ×1 at 0.4551 0.7257 0.4466; neighbours 2 N at 1.20–1.50 Å
N ×1 at 0.5000 0.3121 0.5241; neighbours 2 N at 1.20–1.60 Å
N ×1 at 0.6077 0.7588 0.5390; neighbours 2 N at 1.50–1.59 Å, 1 Zn at 1.94 Å
N ×1 at 0.3119 0.2399 0.4486; neighbours 2 N at 1.52–1.60 Å, 1 Zn at 1.95 Å
N ×1 at 0.7084 0.7260 0.9275; neighbours 2 N at 1.50–1.61 Å, 1 Zn at 1.94 Å
N ×1 at 0.3623 0.2570 0.0598; neighbours 2 N at 1.52–1.58 Å, 1 Zn at 1.94 Å
N ×1 at 0.3893 0.0096 0.7002; neighbours 2 H at 1.02 Å, 1 O at 1.46 Å
N ×1 at 0.5958 0.9112 0.2757; neighbours 2 H at 1.02 Å, 1 O at 1.44 Å
N ×1 at 0.4052 0.4057 0.7962; neighbours 2 H at 1.02 Å, 1 O at 1.44 Å
N ×1 at 0.5990 0.5196 0.1787; neighbours 2 H at 1.02 Å, 1 O at 1.46 Å
N ×1 at 0.1496 0.9905 0.2089; neighbours 1 N at 1.10 Å
N ×1 at 0.8717 0.9778 0.7792; neighbours 1 N at 1.10 Å
N ×1 at 0.1024 0.4541 0.2767; neighbours 1 N at 1.10 Å
N ×1 at 0.9722 0.6210 0.6588; neighbours 1 N at 1.10 Å
N ×1 at 0.0532 0.5513 0.3344; neighbours 1 N at 1.10 Å
N ×1 at 0.9955 0.4988 0.6486; neighbours 1 N at 1.10 Å
N ×1 at 0.0456 0.0273 0.1497; neighbours 1 N at 1.10 Å
N ×1 at 0.9080 0.0869 0.8313; neighbours 1 N at 1.10 Å
O ×1 at 0.5440 0.2237 0.2605; neighbours 2 H at 0.98 Å
O ×1 at 0.4645 0.6955 0.7377; neighbours 2 H at 0.98 Å
O ×1 at 0.0948 0.9071 0.5132; neighbours 1 H at 0.96 Å, 2 Zn at 1.95 Å
O ×1 at 0.8569 0.1286 0.5665; neighbours 1 H at 0.96 Å, 2 Zn at 1.91–1.93 Å
O ×1 at 0.1521 0.6321 0.0680; neighbours 1 H at 0.96 Å, 2 Zn at 1.92 Å
O ×1 at 0.8963 0.4052 0.0151; neighbours 1 H at 0.96 Å, 2 Zn at 1.96 Å
O ×1 at 0.2196 0.4001 0.8532; neighbours 1 H at 0.97 Å, 1 N at 1.44 Å, 1 Zn at 2.23 Å
O ×1 at 0.7283 0.6515 0.1715; neighbours 1 H at 0.99 Å, 1 N at 1.46 Å, 1 Zn at 2.11 Å
O ×1 at 0.2726 0.1410 0.6872; neighbours 1 H at 0.99 Å, 1 N at 1.46 Å, 1 Zn at 2.10 Å
O ×1 at 0.7744 0.9017 0.3421; neighbours 1 H at 0.97 Å, 1 N at 1.44 Å, 1 Zn at 2.21 Å
Volume 368.2 Å³ per formula unit, formation energy -70 kcal/mol